## Crystal structure (calculated, ±0.03 eV/atom)

PbGe4O9
Space group P321 (No. 150), 42 atoms in the conventional cell
Cell: a = 11.350 Å, c = 4.736 Å
Ge ×6 at 0.1491 0.4907 0.8965
Ge ×3 at 0.1804 0.0000 0.0000
Ge ×2 at 0.3333 0.6667 0.3872
Ge ×1 at 0.0000 0.0000 0.5000
Pb ×3 at 0.6737 0.0000 0.5000
O ×6 at 0.0935 0.1538 0.2623
O ×6 at 0.1081 0.3247 0.7917
O ×6 at 0.2616 0.5114 0.1658
O ×6 at 0.1803 0.6020 0.6172
O ×3 at 0.4881 0.0000 0.0000
Volume 176.1 Å³ per formula unit, formation energy -1.858 eV/atom